## Mixtures of solids and their lowest-energy products at 0 K (calculated)

2 RbF + Eu -> 2 Rb + EuF2   -22 ± 2 kcal/mol
Al2Se3 + BeSe: no products of lower energy found
4 IrCl3 + 3 Hf -> 4 Ir + 3 HfCl4   -474 ± 9 kcal/mol


## Reactions of solids, 0 K

6 RbF + Nd2S3 -> 3 Rb2S + 2 NdF3   15 ± 9 kcal/mol
6 CsI + Al2S3 -> 3 Cs2S + 2 AlI3   248 ± 9 kcal/mol
3 RbBr + LaCl3 -> 3 RbCl + LaBr3   12 ± 1.7 kcal/mol
Cd3N2 + 2 GaF3 -> 3 CdF2 + 2 GaN   -81 ± 10 kcal/mol


## RbQF4 in Pnma (No. 62): Q = La, Ce, Pr and Nd (±0.03 eV per atom)

compound,a (Å),b (Å),c (Å),Q–F distance (Å),formation energy from the elements (eV per formula unit)
RbLaF4,6.421,3.835,16.052,2.33,-23.90
RbCeF4,6.386,3.791,15.988,2.31,-23.79
RbPrF4,6.349,3.760,15.968,2.29,-23.67
RbNdF4,6.323,3.735,15.949,2.27,-23.68


## Numbers of F neighbours of Rb, 723 sites with F alone

6: share 14%. 7: share 2%. 8: share 6%. 9: share 8%. 10: share 6%. 11: share 4%. 12: share 50%. 14: share 2%. other: share 7%.


## Relaxed crystal structures (±6 kJ/mol per atom)

Rb2MgFe2O4
Space group P1 (No. 1), 9 atoms in the conventional cell
Cell: a = 5.682 Å, b = 5.914 Å, c = 6.085 Å, α = 118.92 °, β = 94.27 °, γ = 111.98 °
Rb ×1 at 0.7337 0.7928 0.4884; neighbours 7 O at 2.84–3.76 Å
Rb ×1 at 0.4187 0.3687 0.6861; neighbours 7 O at 2.74–3.44 Å
Mg ×1 at 0.1861 0.6763 0.2152; neighbours 4 O at 1.94–2.05 Å
Fe ×1 at 0.8422 0.0640 0.1272; neighbours 3 O at 1.88 Å
Fe ×1 at 0.2502 0.9542 0.9326; neighbours 4 O at 1.86–2.13 Å
O ×1 at 0.9530 0.7858 0.0827; neighbours 2 Fe at 1.88–2.13 Å, 1 Mg at 1.95 Å, 4 Rb at 2.84–3.76 Å
O ×1 at 0.5014 0.9499 0.1718; neighbours 2 Fe at 1.89–1.98 Å, 1 Mg at 2.05 Å, 3 Rb at 2.93–3.12 Å
O ×1 at 0.1099 0.2677 0.0292; neighbours 2 Fe at 1.89–2.13 Å, 1 Mg at 1.95 Å, 3 Rb at 2.96–3.45 Å
O ×1 at 0.2548 0.8204 0.5869; neighbours 1 Fe at 1.86 Å, 1 Mg at 1.94 Å, 4 Rb at 2.74–3.42 Å
Volume 157.5 Å³ per formula unit, formation energy -1488 kJ/mol

---

Sc2RuAl3
Space group P6_3/mmc (No. 194), 12 atoms in the conventional cell
Cell: a = 5.267 Å, c = 8.513 Å
Sc ×4 at 0.3333 0.6667 0.0547; neighbours 9 Al at 3.01–3.11 Å, 3 Ru at 3.08 Å, 4 Sc at 3.18–3.33 Å
Al ×6 at 0.8351 0.6702 0.2500; neighbours 4 Al at 2.61–2.66 Å, 2 Ru at 2.61 Å, 6 Sc at 3.01–3.11 Å
Ru ×2 at 0.0000 0.0000 0.5000; neighbours 6 Al at 2.61 Å, 6 Sc at 3.08 Å
Volume 102.3 Å³ per formula unit, formation energy -380 kJ/mol

---

NaNb3O8
Space group Pmmn (No. 59), 24 atoms in the conventional cell, origin choice 2
Cell: a = 3.780 Å, b = 8.743 Å, c = 10.180 Å
Na ×2 at 0.2500 0.7500 0.9288; neighbours 5 O at 2.28–2.47 Å
Nb ×2 at 0.7500 0.7500 0.4793; neighbours 6 O at 1.80–2.28 Å
Nb ×4 at 0.2500 0.5576 0.2503; neighbours 6 O at 1.75–2.41 Å
O ×4 at 0.2500 0.4217 0.1246; neighbours 1 Nb at 1.75 Å, 2 Na at 2.47 Å
O ×4 at 0.7500 0.9081 0.5926; neighbours 2 Nb at 1.80–2.07 Å
O ×4 at 0.2500 0.0890 0.6964; neighbours 3 Nb at 1.99–2.28 Å
O ×2 at 0.7500 0.2500 0.5802; neighbours 4 Nb at 1.98–2.41 Å
O ×2 at 0.7500 0.2500 0.8467; neighbours 2 Nb at 1.95 Å, 1 Na at 2.28 Å
Volume 168.2 Å³ per formula unit, formation energy -3227 kJ/mol

---

UCd3
Space group Fm-3m (No. 225), 16 atoms in the conventional cell
Cell: a = 7.178 Å
U ×4 at 0.5000 0.0000 0.0000; neighbours 14 Cd at 3.11–3.59 Å
Cd ×8 at 0.7500 0.2500 0.2500; neighbours 10 Cd at 3.11–3.59 Å, 4 U at 3.11 Å
Cd ×4 at 0.5000 0.5000 0.0000; neighbours 8 Cd at 3.11 Å, 6 U at 3.59 Å
Volume 92.5 Å³ per formula unit, formation energy 32 kJ/mol

---

HoVO4
Space group I4_1/amd (No. 141), 24 atoms in the conventional cell, origin choice 2
Cell: a = 7.103 Å, c = 6.258 Å
Ho ×4 at 0.0000 0.2500 0.3750; neighbours 8 O at 2.29–2.42 Å
V ×4 at 0.5000 0.2500 0.6250; neighbours 4 O at 1.71 Å
O ×16 at 0.5000 0.9346 0.1998; neighbours 1 V at 1.71 Å, 2 Ho at 2.29–2.42 Å
Volume 78.9 Å³ per formula unit, formation energy -1856 kJ/mol

---

SmMn4Co8
Space group I4/mmm (No. 139), 26 atoms in the conventional cell
Cell: a = 8.412 Å, c = 4.657 Å
Sm ×2 at 0.0000 0.0000 0.0000; neighbours 12 Co at 3.02 Å, 8 Mn at 3.19 Å, 2 Sm at 4.66 Å
Mn ×8 at 0.7500 0.7500 0.2500; neighbours 2 Mn at 2.33 Å, 8 Co at 2.41–2.58 Å, 2 Sm at 3.19 Å
Co ×8 at 0.5000 0.8607 0.5000; neighbours 9 Co at 2.34–2.86 Å, 4 Mn at 2.58 Å, 1 Sm at 3.03 Å
Co ×8 at 0.5000 0.2710 0.0000; neighbours 4 Mn at 2.41 Å, 6 Co at 2.56–2.72 Å, 2 Sm at 3.02 Å
Volume 164.8 Å³ per formula unit, formation energy 43 kJ/mol

---

NaCaP2NO10
Space group P1 (No. 1), 30 atoms in the conventional cell
Cell: a = 5.830 Å, b = 9.097 Å, c = 10.248 Å, α = 64.26 °, β = 76.03 °, γ = 81.57 °
Na ×1 at 0.3413 0.1124 0.4142; neighbours 4 O at 2.24–2.70 Å
Na ×1 at 0.8371 0.8461 0.5903; neighbours 5 O at 2.17–2.70 Å
Ca ×1 at 0.0925 0.5268 0.1172; neighbours 6 O at 2.27–2.69 Å
Ca ×1 at 0.5758 0.4685 0.6404; neighbours 7 O at 2.26–3.13 Å
P ×1 at 0.2585 0.7564 0.7316; neighbours 4 O at 1.50–1.66 Å
P ×1 at 0.7896 0.2460 0.4231; neighbours 4 O at 1.50–1.66 Å
P ×1 at 0.0385 0.4414 0.8412; neighbours 4 O at 1.49–1.62 Å
P ×1 at 0.5442 0.5627 0.2937; neighbours 4 O at 1.49–1.61 Å
N ×1 at 0.5653 0.7612 0.9994; neighbours 1 O at 1.10 Å
N ×1 at 0.0635 0.2217 0.7139; neighbours 1 O at 1.09 Å
O ×1 at 0.0357 0.2909 0.3303; neighbours 1 P at 1.52 Å, 1 Na at 2.29 Å, 1 Ca at 2.30 Å
O ×1 at 0.5080 0.7054 0.6748; neighbours 1 P at 1.52 Å, 1 Na at 2.24 Å, 1 Ca at 2.30 Å
O ×1 at 0.4155 0.5729 0.4340; neighbours 1 P at 1.49 Å, 1 Ca at 2.28 Å
O ×1 at 0.9237 0.4376 0.9891; neighbours 1 P at 1.49 Å, 1 Ca at 2.27 Å
O ×1 at 0.0079 0.1021 0.7982; neighbours 1 N at 1.09 Å
O ×1 at 0.5134 0.8889 0.9806; neighbours 1 N at 1.10 Å
O ×1 at 0.0852 0.6299 0.7266; neighbours 2 P at 1.62–1.66 Å, 1 Na at 2.38 Å, 1 Ca at 3.13 Å
O ×1 at 0.6012 0.3739 0.3229; neighbours 2 P at 1.61–1.66 Å, 1 Na at 2.70 Å
O ×1 at 0.2190 0.7323 0.8907; neighbours 1 P at 1.51 Å, 1 Ca at 2.29 Å
O ×1 at 0.7485 0.2727 0.5631; neighbours 1 P at 1.51 Å, 1 Ca at 2.26 Å
O ×1 at 0.2733 0.3466 0.8313; neighbours 1 P at 1.51 Å, 1 Ca at 2.28 Å
O ×1 at 0.7739 0.6488 0.2191; neighbours 1 P at 1.51 Å, 1 Ca at 2.29 Å
O ×1 at 0.4385 0.3171 0.0635; neighbours 1 Ca at 2.69 Å
O ×1 at 0.8958 0.6697 0.4296; neighbours 1 Ca at 2.67 Å, 1 Na at 2.70 Å
O ×1 at 0.3814 0.6262 0.1768; neighbours 1 P at 1.57 Å, 1 Ca at 2.33 Å
O ×1 at 0.8731 0.3871 0.7740; neighbours 1 P at 1.55 Å, 1 Ca at 2.31 Å
O ×1 at 0.1673 0.9190 0.6293; neighbours 1 P at 1.50 Å, 2 Na at 2.25–2.30 Å
O ×1 at 0.7151 0.0849 0.4450; neighbours 1 P at 1.50 Å, 2 Na at 2.17–2.24 Å
O ×1 at 0.0701 0.0145 0.1518; neighbours 1 O at 1.21 Å
O ×1 at 0.8731 0.0366 0.1266; neighbours 1 O at 1.21 Å
Volume 237.3 Å³ per formula unit, formation energy -2498 kJ/mol

---

HoAg2In
Space group Fm-3m (No. 225), 16 atoms in the conventional cell
Cell: a = 6.860 Å
Ho ×4 at 0.0000 0.0000 0.0000; neighbours 8 Ag at 2.97 Å, 6 In at 3.43 Å
In ×4 at 0.5000 0.5000 0.5000; neighbours 8 Ag at 2.97 Å, 6 Ho at 3.43 Å
Ag ×8 at 0.7500 0.7500 0.2500; neighbours 4 Ho at 2.97 Å, 4 In at 2.97 Å, 6 Ag at 3.43 Å
Volume 80.7 Å³ per formula unit, formation energy -162 kJ/mol


## Crystal structures of Rb2MgFe4O7 (±7 meV/atom)

1) P1, 190.6 Å³ per formula unit, energy above the lowest 21 meV/atom
   Rb: 8 O at 2.76–3.67 Å
   Mg: 4 O at 1.87–1.99 Å
   Fe: 4 to 6 O at 1.85–2.37 Å, 0 to 1 Fe at 2.41 Å
   O: 0 to 1 Mg at 1.87–1.99 Å, 1 to 4 Fe at 1.85–2.37 Å, 1 to 6 Rb at 2.76–3.67 Å

2) Cm, 199.9 Å³ per formula unit, energy above the lowest 0 meV/atom
   Rb: 8 O at 2.88–3.44 Å
   Mg: 4 O at 1.89–2.00 Å
   Fe: 4 O at 1.82–2.16 Å
   O: 1 to 3 Fe at 1.82–2.16 Å, 0 to 1 Mg at 1.89–2.00 Å, 2 to 4 Rb at 2.88–3.44 Å